Relaxed crystal structures (calculated, machine-learned potential, ±0.7 kcal/mol per atom)

### CuY3SiSe7
Space group P6_3 (No. 173), 24 atoms in the conventional cell
Cell: a = 10.246 Å, c = 5.906 Å
Y ×6 at 0.3563 0.1306 0.4252; neighbours 8 Se at 2.86–3.20 Å
Cu ×2 at 0.0000 0.0000 0.4659; neighbours 3 Se at 2.36 Å
Si ×2 at 0.3333 0.6667 0.3361; neighbours 4 Se at 2.24–2.28 Å
Se ×6 at 0.7377 0.9025 0.4482; neighbours 1 Cu at 2.36 Å, 4 Y at 2.86–3.20 Å
Se ×6 at 0.8993 0.4797 0.6816; neighbours 1 Si at 2.28 Å, 3 Y at 2.89–3.11 Å
Se ×2 at 0.6667 0.3333 0.2148; neighbours 1 Si at 2.24 Å, 3 Y at 3.06 Å
Volume 268.5 Å³ per formula unit, formation energy -438 kcal/mol

---

### ZnCu2SiSe4
Space group I-42m (No. 121), 16 atoms in the conventional cell
Cell: a = 5.493 Å, c = 11.099 Å
Zn ×2 at 0.5000 0.5000 0.0000; neighbours 4 Se at 2.47 Å
Cu ×4 at 0.5000 0.0000 0.7500; neighbours 4 Se at 2.40 Å
Si ×2 at 0.0000 0.0000 0.0000; neighbours 4 Se at 2.29 Å
Se ×8 at 0.7355 0.7355 0.6237; neighbours 1 Si at 2.29 Å, 2 Cu at 2.40 Å, 1 Zn at 2.47 Å
Volume 167.5 Å³ per formula unit, formation energy -105 kcal/mol